Crystal structure (computed, ±0.05 eV per atom)

### Na15W7N19
Space group P1 (No. 1), 82 atoms in the conventional cell
Cell: a = 6.183 Å, b = 11.587 Å, c = 18.633 Å, α = 91.81 °, β = 93.54 °, γ = 102.15 °
Na: neighbours 3 to 6 N at 2.26–3.11 Å
W: neighbours 4 N at 1.77–1.96 Å
N: neighbours 1 to 2 W at 1.77–1.96 Å, 2 to 5 Na at 2.26–3.11 Å
Volume 650.6 Å³ per formula unit, formation energy -17.03 eV per formula unit